# Relaxed crystal structures (computed, ±5 kJ/mol per atom)

PbH6CNF3
Space group Pc (No. 7), 24 atoms in the conventional cell
Cell: a = 4.649 Å, b = 5.177 Å, c = 9.876 Å, β = 90.14 °
H ×2 at 0.5020 0.2312 0.7301
H ×2 at 0.6939 0.5054 0.6681
H ×2 at 0.3205 0.4906 0.9091
H ×2 at 0.5016 0.7487 0.8568
H ×2 at 0.6822 0.4906 0.9097
H ×2 at 0.3127 0.4956 0.1666
Pb ×2 at 0.0022 0.9869 0.0284
C ×2 at 0.5034 0.5599 0.2206
N ×2 at 0.5002 0.4488 0.3579
F ×2 at 0.9999 0.0929 0.3093
F ×2 at 0.5023 0.0416 0.9841
F ×2 at 0.0021 0.4124 0.9869
Volume 118.8 Å³ per formula unit, formation energy -1185 kJ/mol

Ni3In7
Space group Im-3m (No. 229), 40 atoms in the conventional cell
Cell: a = 9.112 Å
In ×12 at 0.7500 0.5000 0.0000
In ×16 at 0.1610 0.1610 0.1610
Ni ×12 at 0.8546 0.5000 0.5000
Volume 189.2 Å³ per formula unit, formation energy -193 kJ/mol

LiFePO4
Space group P2_1/c (No. 14), 112 atoms in the conventional cell
Cell: a = 13.980 Å, b = 4.958 Å, c = 21.962 Å, β = 127.47 °
Li ×4 at 0.7306 0.1751 0.5466
Li ×4 at 0.9790 0.8443 0.7931
Li ×4 at 0.1815 0.2720 0.8739
Li ×4 at 0.6525 0.2645 0.3851
Fe ×4 at 0.4078 0.1880 0.3824
Fe ×4 at 0.1302 0.7365 0.1269
Fe ×4 at 0.4145 0.6883 0.2982
Fe ×4 at 0.1665 0.2811 0.0428
P ×4 at 0.8133 0.3147 0.7098
P ×4 at 0.0607 0.7683 0.9492
P ×4 at 0.6107 0.6629 0.4750
P ×4 at 0.3507 0.1933 0.2014
O ×4 at 0.7087 0.4802 0.6977
O ×4 at 0.9471 0.6112 0.9231
O ×4 at 0.5003 0.8259 0.4123
O ×4 at 0.0364 0.0697 0.9513
O ×4 at 0.6294 0.6685 0.5512
O ×4 at 0.8822 0.1676 0.7874
O ×4 at 0.4002 0.1081 0.2832
O ×4 at 0.3271 0.4985 0.1871
O ×4 at 0.2315 0.0487 0.1414
O ×4 at 0.7611 0.0987 0.6466
O ×4 at 0.1658 0.6880 0.0330
O ×4 at 0.5960 0.3673 0.4484
O ×4 at 0.8965 0.5182 0.7099
O ×4 at 0.0955 0.7128 0.8975
O ×4 at 0.7277 0.7875 0.4947
O ×4 at 0.4347 0.0920 0.1839
Volume 75.5 Å³ per formula unit, formation energy -1560 kJ/mol

Sc2Mn2O7
Space group Fd-3m (No. 227), 88 atoms in the conventional cell, origin choice 2
Cell: a = 9.558 Å
Sc ×16 at 0.7500 0.5000 0.7500
Mn ×16 at 0.7500 0.0000 0.7500
O ×48 at 0.6645 0.8750 0.8750
O ×8 at 0.6250 0.6250 0.6250
Volume 109.2 Å³ per formula unit, formation energy -3018 kJ/mol